## Relaxed crystal structure (computed, from a machine-learned potential, ±5 kJ/mol per atom)

### SiGe
Space group P2_1 (No. 4), 32 atoms in the conventional cell
Cell: a = 11.048 Å, b = 5.525 Å, c = 11.048 Å, β = 90.01 °
Si ×2; neighbours 3 Si at 2.36 Å, 1 Ge at 2.40 Å
Si ×2; neighbours 1 Si at 2.35 Å, 3 Ge at 2.39 Å
Si ×2; neighbours 3 Si at 2.35 Å, 1 Ge at 2.39 Å
Si ×2; neighbours 1 Si at 2.34 Å, 3 Ge at 2.38 Å
Si ×2; neighbours 3 Si at 2.36 Å, 1 Ge at 2.39 Å
Si ×2; neighbours 1 Si at 2.34 Å, 3 Ge at 2.39 Å
Si ×2; neighbours 1 Si at 2.35 Å, 3 Ge at 2.38 Å
Si ×2; neighbours 3 Si at 2.35 Å, 1 Ge at 2.40 Å
Ge ×2; neighbours 1 Si at 2.38 Å, 3 Ge at 2.42 Å
Ge ×2; neighbours 3 Si at 2.39 Å, 1 Ge at 2.44 Å
Ge ×2; neighbours 1 Si at 2.39 Å, 3 Ge at 2.43 Å
Ge ×2; neighbours 3 Si at 2.39 Å, 1 Ge at 2.45 Å
Ge ×2; neighbours 1 Si at 2.39 Å, 3 Ge at 2.42 Å
Ge ×2; neighbours 3 Si at 2.39 Å, 1 Ge at 2.45 Å
Ge ×2; neighbours 3 Si at 2.39 Å, 1 Ge at 2.43 Å
Ge ×2; neighbours 1 Si at 2.38 Å, 3 Ge at 2.42 Å
Volume 42.1 Å³ per formula unit, formation energy 2 kJ/mol